# Crystal structures of NaV6O13 (computed, ±7 meV/atom)

a) Cm, 223.9 Å³ per formula unit, relative energy 0 meV/atom; a = 21.998 Å, b = 3.701 Å, c = 11.857 Å, β = 111.9 °
   Na: 8 O at 2.39–2.80 Å
   V: 6 O at 1.62–2.61 Å, 0 to 1 V at 2.76 Å
   O: 2 to 4 V at 1.62–2.61 Å, 0 to 2 Na at 2.39–2.80 Å

b) P1, 225.1 Å³ per formula unit, relative energy 1 meV/atom; a = 3.700 Å, b = 11.217 Å, c = 11.834 Å, α = 111.3 °, β = 90.3 °, γ = 99.4 °
   Na: 8 O at 2.41–2.80 Å
   V: 6 O at 1.62–2.73 Å, 0 to 1 V at 2.78 Å
   O: 2 to 4 V at 1.62–2.73 Å, 0 to 2 Na at 2.41–2.80 Å